## Relaxed crystal structure (computed, ±5 kJ/mol per atom)

### Tm6Mo4Al43
Space group P6_3/mcm (No. 193), 106 atoms in the conventional cell
Cell: a = 10.918 Å, c = 17.546 Å
Tm ×12 at 0.4688 0.0000 0.4046
Al ×24 at 0.2362 0.3945 0.3374
Al ×12 at 0.8404 0.0000 0.8856
Al ×12 at 0.7449 0.0000 0.4700
Al ×12 at 0.4478 0.5947 0.2500
Al ×12 at 0.2470 0.4940 0.5000
Al ×8 at 0.3333 0.6667 0.3743
Al ×6 at 0.8529 0.0000 0.2500
Mo ×6 at 0.2710 0.0000 0.2500
Mo ×2 at 0.0000 0.0000 0.5000
Volume 905.7 Å³ per formula unit, formation energy -1694 kJ/mol
Same arrangement of atoms: U6Mo4Al43, Dy6Ti4Al43, Tm6Ti4Al43, Tm6V4Al43